## Crystal structures of MgVSbO4 (computed, machine-learned potential, ±5 kJ/mol)

1) P1, 92.9 Å³ per formula unit, relative energy 109.4 kJ/mol; a = 3.028 Å, b = 5.116 Å, c = 6.266 Å, α = 98.4 °, β = 103.7 °, γ = 93.2 °
   Mg (0.552, 0.499, 0.011): 6 O at 1.95–2.17 Å
   V (0.046, 0.987, 0.006): 6 O at 1.72–2.17 Å
   Sb (0.026, 0.493, 0.555): 2 O at 2.01–2.11 Å
   O (0.403, 0.799, 0.807): 2 V at 2.01–2.14 Å, 1 Sb at 2.11 Å, 1 Mg at 2.14 Å
   O (0.632, 0.182, 0.150): 2 V at 1.93–1.95 Å, 1 Mg at 1.95 Å
   O (0.117, 0.735, 0.161): 1 V at 1.72 Å, 2 Mg at 1.99–2.12 Å
   O (0.973, 0.306, 0.810): 2 Mg at 2.01–2.17 Å, 1 Sb at 2.01 Å, 1 V at 2.17 Å

2) Cm, 86.2 Å³ per formula unit, relative energy 0.0 kJ/mol; a = 15.193 Å, b = 3.046 Å, c = 3.847 Å, β = 104.5 °
   Mg (0.560, 0.000, 0.533): 6 O at 1.98–2.28 Å
   V (0.934, 0.000, 0.871): 6 O at 1.74–2.12 Å
   Sb (0.742, 0.500, 0.081): 2 O at 1.96–2.04 Å
   O (0.520, 0.000, 1.000): 2 V at 1.98 Å, 2 Mg at 1.99–2.04 Å
   O (0.847, 0.500, 0.840): 2 V at 2.00 Å, 1 Sb at 2.04 Å
   O (0.646, 0.500, 0.633): 1 Sb at 1.96 Å, 2 Mg at 1.98 Å
   O (0.945, 0.000, 0.432): 2 V at 1.74–2.12 Å, 2 Mg at 2.28 Å

3) P1, 95.7 Å³ per formula unit, relative energy 161.2 kJ/mol; a = 3.422 Å, b = 5.550 Å, c = 5.575 Å, α = 73.3 °, β = 74.5 °, γ = 74.6 °
   Mg (0.096, 0.288, 0.283): 4 O at 1.93–2.00 Å
   V (0.898, 0.955, 0.957): 5 O at 1.85–2.05 Å
   Sb (0.508, 0.598, 0.607): 3 O at 1.96–2.11 Å
   O (0.686, 0.182, 0.169): 1 V at 1.85 Å, 2 Mg at 1.93–1.97 Å
   O (0.513, 0.836, 0.841): 2 V at 1.94–2.02 Å, 1 Sb at 2.11 Å
   O (0.903, 0.270, 0.656): 1 Sb at 1.96 Å, 1 Mg at 1.99 Å, 1 V at 2.05 Å
   O (0.895, 0.662, 0.278): 1 Sb at 1.96 Å, 1 Mg at 2.00 Å, 1 V at 2.04 Å


## Crystal structures of MgVSi2O6 (±7 meV/atom)

1) C2/c, 109.3 Å³ per formula unit, energy above the lowest 5 meV/atom
   Mg: 6 O at 2.02–2.31 Å
   V: 6 O at 2.08–2.18 Å
   Si: 4 O at 1.58–1.66 Å
   O: 1 to 2 Si at 1.58–1.66 Å, 1 Mg at 2.02–2.31 Å, 0 to 2 V at 2.08–2.18 Å
2) Pbca, 103.9 Å³ per formula unit, energy above the lowest 0 meV/atom
   Mg: 6 O at 2.01–2.13 Å
   V: 6 O at 2.10–2.29 Å
   Si: 4 O at 1.58–1.68 Å
   O: 1 to 2 Si at 1.58–1.68 Å, 0 to 2 Mg at 2.01–2.13 Å, 1 V at 2.10–2.29 Å


## Crystal structures of MgVSiO5

a) Cc, 82.8 Å³ per formula unit, energy above the lowest 13 meV/atom
   Mg: 5 O at 2.08–2.20 Å
   V: 6 O at 1.65–2.21 Å
   Si: 4 O at 1.62 Å
   O: 0 to 1 Si at 1.62 Å, 1 to 2 V at 1.65–2.21 Å, 1 Mg at 2.08–2.20 Å

b) P1, 81.8 Å³ per formula unit, energy above the lowest 0 meV/atom
   Mg: 5 to 6 O at 2.00–2.31 Å
   V: 6 O at 1.66–2.15 Å
   Si: 4 O at 1.62–1.65 Å
   O: 0 to 1 Si at 1.62–1.65 Å, 1 to 2 V at 1.66–2.15 Å, 1 to 2 Mg at 2.00–2.31 Å


## Crystal structures of MgW2Ge2O8 (±8 kJ/mol)

a) P1, 169.2 Å³ per formula unit, energy above the lowest 0.0 kJ/mol
   Mg: 4 O at 1.98–2.08 Å
   Ge: 3 O at 1.82–2.02 Å
   W: 6 O at 1.75–2.09 Å, 1 W at 2.64 Å
   O: 1 to 2 W at 1.75–2.09 Å, 0 to 1 Ge at 1.82–2.02 Å, 0 to 1 Mg at 1.98–2.08 Å
b) P1, 174.2 Å³ per formula unit, energy above the lowest 76.2 kJ/mol
   Mg: 4 O at 1.93–2.15 Å
   Ge: 3 O at 1.84–2.04 Å, 1 Ge at 2.83 Å
   W: 6 O at 1.76–2.19 Å
   O: 0 to 2 Ge at 1.84–2.04 Å, 1 to 2 W at 1.76–2.19 Å, 0 to 1 Mg at 1.93–2.15 Å